Crystal structures (calculated, ±5 kJ/mol per atom)

NiAlW2O8
Space group P-1 (No. 2), 24 atoms in the conventional cell
Cell: a = 4.889 Å, b = 5.507 Å, c = 9.051 Å, α = 88.54 °, β = 88.43 °, γ = 89.25 °
Al ×2 at 0.2719 0.3532 0.7410; neighbours 6 O at 1.80–2.00 Å
Ni ×2 at 0.7577 0.6448 0.7415; neighbours 6 O at 1.96–2.13 Å
W ×2 at 0.2238 0.8594 0.4935; neighbours 6 O at 1.86–2.09 Å, 1 W at 2.67 Å
W ×2 at 0.2458 0.8200 0.9973; neighbours 6 O at 1.80–2.10 Å
O ×2 at 0.4004 0.6090 0.8705; neighbours 1 W at 1.80 Å, 1 Al at 1.98 Å, 1 Ni at 2.08 Å
O ×2 at 0.1193 0.6222 0.6332; neighbours 1 W at 1.86 Å, 1 Al at 1.91 Å, 1 Ni at 2.00 Å
O ×2 at 0.4141 0.1147 0.3917; neighbours 2 W at 1.90–2.09 Å, 1 Ni at 1.96 Å
O ×2 at 0.0634 0.1092 0.1128; neighbours 2 W at 1.86–2.10 Å, 1 Ni at 2.13 Å
O ×2 at 0.9328 0.3733 0.8694; neighbours 1 W at 1.80 Å, 1 Al at 2.00 Å, 1 Ni at 2.06 Å
O ×2 at 0.5937 0.3681 0.6397; neighbours 1 Al at 1.80 Å, 1 W at 1.95 Å, 1 Ni at 1.99 Å
O ×2 at 0.4280 0.1218 0.8901; neighbours 2 W at 1.95–2.10 Å, 1 Al at 1.99 Å
O ×2 at 0.0954 0.1327 0.6326; neighbours 1 Al at 1.82 Å, 2 W at 1.96–2.07 Å
Volume 121.8 Å³ per formula unit, formation energy -2644 kJ/mol

NiAlW2O8
Space group P-1 (No. 2), 12 atoms in the conventional cell
Cell: a = 4.874 Å, b = 5.434 Å, c = 5.535 Å, α = 108.29 °, β = 93.65 °, γ = 111.42 °
Al ×1 at 0.0000 0.0000 0.5000; neighbours 6 O at 1.85–2.04 Å
Ni ×1 at 0.5000 0.0000 0.0000; neighbours 4 O at 1.83–2.33 Å
W ×2 at 0.7428 0.5003 0.8053; neighbours 6 O at 1.78–2.15 Å
O ×2 at 0.2177 0.7773 0.4459; neighbours 1 W at 1.78 Å, 1 Al at 1.85 Å
O ×2 at 0.2429 0.2412 0.3362; neighbours 1 W at 1.79 Å, 1 Al at 1.92 Å
O ×2 at 0.1496 0.6950 0.9524; neighbours 1 Ni at 1.83 Å, 2 W at 1.85–2.10 Å
O ×2 at 0.3240 0.2672 0.8264; neighbours 2 W at 2.00–2.15 Å, 1 Al at 2.04 Å, 1 Ni at 2.33 Å
Volume 126.9 Å³ per formula unit, formation energy -2510 kJ/mol

Ni6PdAl
Space group P4/mmm (No. 123), 8 atoms in the conventional cell
Cell: a = 3.579 Å, c = 7.131 Å
Al ×1 at 0.0000 0.0000 0.0000; neighbours 12 Ni at 2.49–2.53 Å
Ni ×1 at 0.5000 0.5000 0.0000; neighbours 8 Ni at 2.49 Å, 4 Al at 2.53 Å
Ni ×1 at 0.5000 0.5000 0.5000; neighbours 4 Pd at 2.53 Å, 8 Ni at 2.56 Å
Ni ×4 at 0.5000 0.0000 0.2435; neighbours 8 Ni at 2.49–2.56 Å, 2 Al at 2.49 Å, 2 Pd at 2.56 Å
Pd ×1 at 0.0000 0.0000 0.5000; neighbours 12 Ni at 2.53–2.56 Å
Volume 91.3 Å³ per formula unit, formation energy -153 kJ/mol

Ni9PdAl2
Space group P4/mmm (No. 123), 12 atoms in the conventional cell
Cell: a = 3.568 Å, c = 10.660 Å
Al ×2 at 0.5000 0.5000 0.3366; neighbours 12 Ni at 2.49–2.52 Å
Ni ×1 at 0.0000 0.0000 0.0000; neighbours 4 Pd at 2.52 Å, 8 Ni at 2.56 Å
Ni ×2 at 0.0000 0.0000 0.3355; neighbours 8 Ni at 2.49 Å, 4 Al at 2.52 Å
Ni ×4 at 0.0000 0.5000 0.1721; neighbours 8 Ni at 2.49–2.56 Å, 2 Al at 2.50 Å, 2 Pd at 2.56 Å
Ni ×2 at 0.0000 0.5000 0.5000; neighbours 4 Al at 2.49 Å, 8 Ni at 2.50–2.52 Å
Pd ×1 at 0.5000 0.5000 0.0000; neighbours 12 Ni at 2.52–2.56 Å
Volume 135.7 Å³ per formula unit, formation energy -318 kJ/mol